## Relaxed crystal structures (computed, ±0.05 eV per atom)

AlH3O3
Space group C2/m (No. 12), 28 atoms in the conventional cell
Cell: a = 5.147 Å, b = 8.638 Å, c = 4.785 Å, β = 106.06 °
Al ×4; neighbours 6 O at 1.86–1.93 Å
H ×8; neighbours 1 O at 0.96 Å
H ×4; neighbours 1 O at 0.97 Å
O ×8; neighbours 1 H at 0.96 Å, 2 Al at 1.86–1.88 Å
O ×4; neighbours 1 H at 0.97 Å, 2 Al at 1.93 Å
Volume 51.1 Å³ per formula unit, formation energy -13.81 eV per formula unit

---

NbNBr4O
Space group P1 (No. 1), 21 atoms in the conventional cell
Cell: a = 7.711 Å, b = 9.126 Å, c = 9.492 Å, α = 73.36 °, β = 68.51 °, γ = 88.78 °
Nb ×1; neighbours 2 O at 1.76–2.12 Å, 4 Br at 2.40–3.48 Å
Nb ×1; neighbours 2 O at 1.76–2.16 Å, 4 Br at 2.42–2.83 Å
Nb ×1; neighbours 2 O at 1.77–2.16 Å, 4 Br at 2.42–2.83 Å
Br ×1; neighbours 1 Nb at 2.40 Å
Br ×1; neighbours 1 N at 1.79 Å, 1 Nb at 3.48 Å
Br ×1; neighbours 1 Nb at 2.47 Å
Br ×1; neighbours 1 Nb at 2.47 Å
Br ×1; neighbours 1 Nb at 2.45 Å
Br ×1; neighbours 1 Nb at 2.42 Å
Br ×1; neighbours 1 Nb at 2.45 Å
Br ×1; neighbours 1 Nb at 2.42 Å
Br ×1; neighbours 1 Br at 2.39 Å, 1 Nb at 2.83 Å
Br ×1; neighbours 1 Nb at 2.54 Å
Br ×1; neighbours 1 Br at 2.39 Å, 1 Nb at 2.83 Å
Br ×1; neighbours 1 Nb at 2.53 Å
N ×1
N ×1; neighbours 1 Br at 1.79 Å
N ×1
O ×1; neighbours 2 Nb at 1.76–2.16 Å
O ×1; neighbours 2 Nb at 1.77–2.12 Å
O ×1; neighbours 2 Nb at 1.76–2.16 Å
Volume 197.6 Å³ per formula unit, formation energy -2.61 eV per formula unit